## Crystal structures (calculated, from a machine-learned potential, ±0.05 eV per atom)

### Pb4SeBr6
Space group Imm2 (No. 44), 22 atoms in the conventional cell
Cell: a = 4.293 Å, b = 15.736 Å, c = 9.769 Å
Pb ×2 at 0.5000 0.5000 0.4927; neighbours 1 Se at 2.77 Å, 6 Br at 3.06–3.46 Å
Pb ×4 at 0.5000 0.7483 0.2765; neighbours 8 Br at 3.01–3.54 Å
Pb ×2 at 0.0000 0.5000 0.0265; neighbours 2 Se at 2.79 Å, 6 Br at 3.02–3.65 Å
Se ×2 at 0.5000 0.5000 0.2089; neighbours 3 Pb at 2.77–2.79 Å
Br ×4 at 0.0000 0.3627 0.4642; neighbours 5 Pb at 3.06–3.54 Å
Br ×4 at 0.5000 0.6180 0.7920; neighbours 5 Pb at 3.01–3.65 Å
Br ×4 at 0.5000 0.8105 0.5765; neighbours 4 Pb at 3.02–3.09 Å
Volume 330.0 Å³ per formula unit, formation energy -8.95 eV per formula unit

### K2W4O13
Space group P1 (No. 1), 57 atoms in the conventional cell
Cell: a = 3.898 Å, b = 15.509 Å, c = 15.554 Å, α = 119.85 °, β = 90.08 °, γ = 90.05 °
K ×1 at 0.5563 0.9840 0.9936; neighbours 13 O at 2.94–3.52 Å
K ×1 at 0.4631 0.2010 0.5062; neighbours 11 O at 2.70–3.41 Å
K ×1 at 0.4600 0.3097 0.8093; neighbours 11 O at 2.65–3.35 Å
K ×1 at 0.5328 0.6832 0.1732; neighbours 14 O at 2.75–3.38 Å
K ×1 at 0.5331 0.8247 0.5095; neighbours 14 O at 2.73–3.43 Å
K ×1 at 0.5336 0.4926 0.3137; neighbours 14 O at 2.72–3.50 Å
W ×1 at 0.9357 0.7252 0.8144; neighbours 6 O at 1.76–2.15 Å
W ×1 at 0.9445 0.3657 0.4562; neighbours 6 O at 1.72–2.20 Å
W ×1 at 0.9367 0.5466 0.9090; neighbours 6 O at 1.73–2.19 Å
W ×1 at 0.9360 0.0894 0.2723; neighbours 6 O at 1.76–2.14 Å
W ×1 at 0.0587 0.8234 0.0856; neighbours 6 O at 1.77–2.14 Å
W ×1 at 0.9410 0.0875 0.6363; neighbours 6 O at 1.75–2.13 Å
W ×1 at 0.0560 0.9045 0.3600; neighbours 6 O at 1.75–2.16 Å
W ×1 at 0.9372 0.1829 0.9125; neighbours 6 O at 1.77–2.14 Å
W ×1 at 0.0642 0.9130 0.7376; neighbours 6 O at 1.76–2.14 Å
W ×1 at 0.0555 0.4564 0.0947; neighbours 6 O at 1.75–2.18 Å
W ×1 at 0.0613 0.6398 0.5439; neighbours 6 O at 1.75–2.14 Å
W ×1 at 0.0602 0.2647 0.1787; neighbours 6 O at 1.77–2.14 Å
O ×1 at 0.0026 0.8204 0.9687; neighbours 2 W at 1.81–2.12 Å, 2 K at 2.94–3.20 Å
O ×1 at 0.4859 0.7323 0.8270; neighbours 2 W at 1.76–2.15 Å, 1 K at 3.46 Å
O ×1 at 0.9870 0.6508 0.6853; neighbours 2 W at 1.76–2.14 Å
O ×1 at 0.0022 0.5008 0.4985; neighbours 2 W at 1.87–1.92 Å, 2 K at 3.35–3.50 Å
O ×1 at 0.9977 0.6232 0.8468; neighbours 2 W at 1.88–1.90 Å
O ×1 at 0.4883 0.3620 0.4409; neighbours 2 W at 1.79–2.13 Å, 2 K at 3.13–3.47 Å
O ×1 at 0.4829 0.5587 0.9229; neighbours 2 W at 1.78–2.14 Å, 2 K at 3.35–3.38 Å
O ×1 at 0.9826 0.3627 0.5650; neighbours 1 W at 1.72 Å, 2 K at 2.89–2.99 Å
O ×1 at 0.0011 0.1498 0.1812; neighbours 2 W at 1.82–2.07 Å, 2 K at 3.26–3.52 Å
O ×1 at 0.9982 0.2224 0.3762; neighbours 2 W at 1.90–1.94 Å, 2 K at 2.85–3.04 Å
O ×1 at 0.9727 0.4283 0.8077; neighbours 1 W at 1.73 Å, 2 K at 2.65–2.72 Å
O ×1 at 0.4847 0.0951 0.2697; neighbours 2 W at 1.76–2.14 Å, 1 K at 3.20 Å
O ×1 at 0.9943 0.9705 0.1541; neighbours 2 W at 1.86–2.00 Å, 2 K at 3.11–3.41 Å
O ×1 at 0.9848 0.1958 0.6285; neighbours 1 W at 1.75 Å, 4 K at 2.70–3.21 Å
O ×1 at 0.9929 0.0396 0.3540; neighbours 2 W at 1.80–2.16 Å, 2 K at 3.05–3.20 Å
O ×1 at 0.9941 0.3138 0.9593; neighbours 2 W at 1.80–2.18 Å, 2 K at 2.93–3.10 Å
O ×1 at 0.5116 0.8311 0.0961; neighbours 2 W at 1.77–2.14 Å, 2 K at 3.07–3.46 Å
O ×1 at 0.4851 0.0782 0.6372; neighbours 2 W at 1.78–2.13 Å, 3 K at 3.24–3.42 Å
O ×1 at 0.9955 0.1550 0.7767; neighbours 2 W at 1.91–1.95 Å, 2 K at 2.84–3.03 Å
O ×1 at 0.9976 0.9956 0.5006; neighbours 2 W at 1.88–1.94 Å, 2 K at 3.27–3.43 Å
O ×1 at 0.0029 0.8437 0.2237; neighbours 2 W at 1.85–2.02 Å, 2 K at 2.87–3.02 Å
O ×1 at 0.5123 0.9169 0.3638; neighbours 2 W at 1.79–2.13 Å, 2 K at 3.23–3.35 Å
O ×1 at 0.4854 0.1744 0.9039; neighbours 2 W at 1.77–2.14 Å, 1 K at 3.11 Å
O ×1 at 0.0009 0.6927 0.0414; neighbours 2 W at 1.80–2.19 Å, 2 K at 2.80–2.97 Å
O ×1 at 0.0045 0.9597 0.6519; neighbours 2 W at 1.82–2.13 Å, 2 K at 2.83–2.99 Å
O ×1 at 0.0130 0.7981 0.3705; neighbours 1 W at 1.75 Å, 4 K at 2.73–3.36 Å
O ×1 at 0.0063 0.0322 0.8502; neighbours 2 W at 1.82–2.05 Å, 2 K at 3.21–3.43 Å
O ×1 at 0.5159 0.9045 0.7349; neighbours 2 W at 1.76–2.14 Å, 1 K at 3.08 Å
O ×1 at 0.9984 0.5069 0.0067; neighbours 2 W at 1.90–1.92 Å, 2 K at 3.23–3.38 Å
O ×1 at 0.0164 0.5713 0.2031; neighbours 1 W at 1.75 Å, 4 K at 2.75–3.25 Å
O ×1 at 0.0073 0.7776 0.6196; neighbours 2 W at 1.87–2.00 Å, 2 K at 2.85–2.99 Å
O ×1 at 0.9989 0.8472 0.8171; neighbours 2 W at 1.89–1.97 Å, 2 K at 3.04–3.31 Å
O ×1 at 0.0142 0.6291 0.4273; neighbours 1 W at 1.75 Å, 4 K at 2.72–3.32 Å
O ×1 at 0.5125 0.4464 0.0832; neighbours 2 W at 1.79–2.12 Å, 2 K at 3.21–3.29 Å
O ×1 at 0.5159 0.6381 0.5519; neighbours 2 W at 1.78–2.13 Å, 2 K at 3.24–3.27 Å
O ×1 at 0.0020 0.3785 0.1548; neighbours 2 W at 1.87–1.99 Å, 2 K at 2.87–3.03 Å
O ×1 at 0.0056 0.3501 0.3086; neighbours 2 W at 1.79–2.20 Å, 2 K at 2.85–2.99 Å
O ×1 at 0.5123 0.2661 0.1703; neighbours 2 W at 1.77–2.14 Å, 1 K at 3.09 Å
O ×1 at 0.9938 0.1839 0.0298; neighbours 2 W at 1.83–2.03 Å, 1 K at 3.33 Å
Volume 271.8 Å³ per formula unit, formation energy -43.44 eV per formula unit

### CoNi3Si4
Space group Pm (No. 6), 8 atoms in the conventional cell
Cell: a = 5.176 Å, b = 3.232 Å, c = 5.687 Å, β = 90.13 °
Co ×1 at 0.5067 0.5000 0.3091; neighbours 6 Si at 2.26–2.35 Å, 4 Ni at 2.67–2.71 Å, 2 Co at 3.23 Å
Si ×1 at 0.6776 0.5000 0.9270; neighbours 5 Ni at 2.27–2.40 Å, 1 Co at 2.35 Å, 2 Si at 2.59 Å
Si ×1 at 0.1833 0.5000 0.5747; neighbours 1 Co at 2.26 Å, 5 Ni at 2.31–2.37 Å, 2 Si at 2.66 Å
Si ×1 at 0.3243 0.0000 0.0797; neighbours 2 Co at 2.28 Å, 4 Ni at 2.30–2.38 Å, 2 Si at 2.59 Å
Si ×1 at 0.8124 0.0000 0.4199; neighbours 4 Ni at 2.26–2.40 Å, 2 Co at 2.35 Å, 2 Si at 2.66 Å
Ni ×1 at 0.0081 0.5000 0.1896; neighbours 6 Si at 2.27–2.38 Å, 2 Co at 2.67–2.68 Å, 2 Ni at 2.70 Å
Ni ×1 at 0.4935 0.0000 0.6914; neighbours 6 Si at 2.26–2.38 Å, 2 Ni at 2.67 Å, 2 Co at 2.71 Å
Ni ×1 at 0.9942 0.0000 0.8087; neighbours 6 Si at 2.30–2.40 Å, 4 Ni at 2.67–2.70 Å
Volume 95.1 Å³ per formula unit, formation energy -3.84 eV per formula unit

### Na3Ca4TiSi4O16F2
Space group P1 (No. 1), 60 atoms in the conventional cell
Cell: a = 5.621 Å, b = 7.358 Å, c = 18.622 Å, α = 90.65 °, β = 90.02 °, γ = 90.12 °
Na ×1 at 0.6293 0.3736 0.2481; neighbours 2 F at 2.20–2.26 Å, 6 O at 2.36–2.88 Å
Na ×1 at 0.1681 0.6420 0.7519; neighbours 2 F at 2.18–2.20 Å, 6 O at 2.38–2.87 Å
Na ×1 at 0.1105 0.1573 0.2360; neighbours 2 F at 2.26 Å, 3 O at 2.33–2.52 Å
Na ×1 at 0.6739 0.8468 0.7587; neighbours 2 F at 2.22–2.25 Å, 3 O at 2.40–2.48 Å
Na ×1 at 0.6982 0.3952 0.7555; neighbours 2 F at 2.19–2.29 Å, 3 O at 2.35–2.77 Å
Na ×1 at 0.1454 0.6176 0.2469; neighbours 2 F at 2.25–2.32 Å, 4 O at 2.30–3.02 Å
Ca ×1 at 0.8265 0.1274 0.5425; neighbours 7 O at 2.31–2.71 Å
Ca ×1 at 0.3034 0.8825 0.4468; neighbours 7 O at 2.34–2.78 Å
Ca ×1 at 0.9744 0.3577 0.0549; neighbours 1 F at 2.30 Å, 7 O at 2.31–3.09 Å
Ca ×1 at 0.5485 0.6113 0.9316; neighbours 1 F at 2.26 Å, 6 O at 2.36–2.78 Å
Ca ×1 at 0.8290 0.6393 0.5655; neighbours 1 F at 2.29 Å, 8 O at 2.35–3.12 Å
Ca ×1 at 0.2636 0.3777 0.4235; neighbours 1 F at 2.21 Å, 6 O at 2.36–2.85 Å
Ca ×1 at 0.5152 0.1116 0.9447; neighbours 7 O at 2.35–2.80 Å
Ca ×1 at 0.9580 0.8813 0.0598; neighbours 7 O at 2.27–2.82 Å
Ti ×1 at 0.6584 0.8923 0.2382; neighbours 6 O at 1.72–2.14 Å
Ti ×1 at 0.2220 0.1000 0.7714; neighbours 6 O at 1.69–2.33 Å
Si ×1 at 0.4937 0.5830 0.1141; neighbours 4 O at 1.58–1.69 Å
Si ×1 at 0.0331 0.3969 0.8910; neighbours 4 O at 1.61–1.65 Å
Si ×1 at 0.7808 0.1665 0.3830; neighbours 4 O at 1.61–1.68 Å
Si ×1 at 0.3299 0.8519 0.6141; neighbours 4 O at 1.60–1.68 Å
Si ×1 at 0.7631 0.5944 0.4003; neighbours 4 O at 1.59–1.70 Å
Si ×1 at 0.3292 0.4247 0.5975; neighbours 4 O at 1.57–1.82 Å
Si ×1 at 0.4645 0.1538 0.1100; neighbours 4 O at 1.59–1.64 Å
Si ×1 at 0.0312 0.8234 0.8947; neighbours 4 O at 1.59–1.65 Å
O ×1 at 0.4709 0.0591 0.1883; neighbours 1 Si at 1.62 Å, 1 Ti at 1.87 Å, 2 Na at 2.33–2.71 Å
O ×1 at 0.0437 0.9226 0.8162; neighbours 1 Si at 1.64 Å, 1 Ti at 1.85 Å, 2 Na at 2.40–2.48 Å
O ×1 at 0.2252 0.1123 0.0669; neighbours 1 Si at 1.59 Å, 3 Ca at 2.27–2.80 Å
O ×1 at 0.7964 0.8769 0.9384; neighbours 1 Si at 1.60 Å, 3 Ca at 2.35–2.44 Å
O ×1 at 0.2329 0.6380 0.0746; neighbours 1 Si at 1.69 Å, 2 Ca at 2.39–2.54 Å
O ×1 at 0.7972 0.3461 0.9352; neighbours 1 Si at 1.61 Å, 3 Ca at 2.35–2.44 Å
O ×1 at 0.4977 0.6832 0.1898; neighbours 1 Si at 1.58 Å, 1 Ti at 1.99 Å, 2 Na at 2.30–2.64 Å
O ×1 at 0.0504 0.3005 0.8116; neighbours 1 Si at 1.63 Å, 1 Ti at 1.91 Å, 2 Na at 2.35–2.84 Å
O ×1 at 0.0275 0.2130 0.6708; neighbours 1 O at 1.33 Å, 1 Ti at 2.33 Å, 1 Ca at 2.71 Å, 1 Na at 2.77 Å
O ×1 at 0.4485 0.7975 0.3263; neighbours 1 O at 1.50 Å, 1 Ti at 2.14 Å, 1 Ca at 2.46 Å, 1 Na at 2.61 Å
O ×1 at 0.7723 0.0833 0.3029; neighbours 1 Si at 1.61 Å, 1 Ti at 1.95 Å, 2 Na at 2.34–2.51 Å
O ×1 at 0.3226 0.9379 0.6945; neighbours 1 Si at 1.62 Å, 1 Ti at 1.94 Å, 2 Na at 2.41–2.59 Å
O ×1 at 0.4618 0.3705 0.1321; neighbours 2 Si at 1.61–1.64 Å, 1 Na at 2.36 Å, 1 Ca at 3.09 Å
O ×1 at 0.9948 0.6112 0.8678; neighbours 2 Si at 1.65 Å, 1 Na at 2.38 Å, 1 Ca at 2.78 Å
O ×1 at 0.6902 0.7119 0.3252; neighbours 1 O at 1.50 Å, 1 Si at 1.70 Å, 1 Ti at 2.11 Å, 2 Na at 2.88–3.02 Å
O ×1 at 0.2322 0.3029 0.6769; neighbours 1 O at 1.33 Å, 1 Si at 1.82 Å, 1 Ti at 2.32 Å, 1 Na at 2.87 Å
O ×1 at 0.5926 0.3590 0.5884; neighbours 1 Si at 1.57 Å, 2 Ca at 2.31–2.49 Å
O ×1 at 0.0142 0.6559 0.4310; neighbours 1 Si at 1.59 Å, 3 Ca at 2.34–2.72 Å
O ×1 at 0.9207 0.8662 0.1919; neighbours 1 Ti at 1.72 Å, 2 Na at 2.46–2.52 Å, 1 Ca at 2.47 Å
O ×1 at 0.4888 0.1206 0.8130; neighbours 1 Ti at 1.69 Å, 1 Ca at 2.46 Å, 2 Na at 2.48–2.58 Å
O ×1 at 0.6914 0.6198 0.0551; neighbours 1 Si at 1.59 Å, 3 Ca at 2.44–2.50 Å
O ×1 at 0.2621 0.3763 0.9417; neighbours 1 Si at 1.61 Å, 3 Ca at 2.37–2.66 Å
O ×1 at 0.0193 0.1161 0.4267; neighbours 1 Si at 1.61 Å, 3 Ca at 2.36–2.41 Å
O ×1 at 0.5722 0.8913 0.5720; neighbours 1 Si at 1.60 Å, 3 Ca at 2.32–2.78 Å
O ×1 at 0.5497 0.6078 0.4562; neighbours 1 Si at 1.59 Å, 3 Ca at 2.41–2.58 Å
O ×1 at 0.1189 0.3846 0.5435; neighbours 1 Si at 1.58 Å, 3 Ca at 2.38–2.52 Å
O ×1 at 0.5563 0.1367 0.4353; neighbours 1 Si at 1.61 Å, 3 Ca at 2.36–2.51 Å
O ×1 at 0.1027 0.8940 0.5645; neighbours 1 Si at 1.61 Å, 3 Ca at 2.36–2.47 Å
O ×1 at 0.7944 0.3897 0.3664; neighbours 2 Si at 1.64–1.68 Å, 1 Na at 2.39 Å, 1 Ca at 2.85 Å
O ×1 at 0.3178 0.6280 0.6312; neighbours 2 Si at 1.62–1.68 Å, 1 Na at 2.40 Å, 2 Ca at 3.01–3.12 Å
O ×1 at 0.6952 0.1177 0.0618; neighbours 1 Si at 1.60 Å, 3 Ca at 2.28–2.40 Å
O ×1 at 0.2669 0.8478 0.9414; neighbours 1 Si at 1.59 Å, 3 Ca at 2.36–2.82 Å
F ×1 at 0.2858 0.3734 0.3050; neighbours 3 Na at 2.20–2.26 Å, 1 Ca at 2.21 Å
F ×1 at 0.8389 0.6303 0.6881; neighbours 3 Na at 2.20–2.29 Å, 1 Ca at 2.29 Å
F ×1 at 0.9549 0.3983 0.1774; neighbours 3 Na at 2.26–2.32 Å, 1 Ca at 2.30 Å
F ×1 at 0.5008 0.6120 0.8110; neighbours 3 Na at 2.18–2.22 Å, 1 Ca at 2.26 Å
Volume 385.1 Å³ per formula unit, formation energy -90.81 eV per formula unit

### MoP2
Space group P-6m2 (No. 187), 3 atoms in the conventional cell
Cell: a = 2.946 Å, c = 13.074 Å
Mo ×1 at 0.6667 0.3333 0.0000; neighbours 6 P at 2.49 Å, 6 Mo at 2.95 Å
P ×2 at 0.0000 0.0000 0.1393; neighbours 3 Mo at 2.49 Å
Volume 98.2 Å³ per formula unit, formation energy 0.45 eV per formula unit

### Sr3BiN
Space group Pm-3m (No. 221), 5 atoms in the conventional cell
Cell: a = 5.184 Å
Sr ×3 at 0.0000 0.0000 0.5000; neighbours 2 N at 2.59 Å, 4 Bi at 3.67 Å, 8 Sr at 3.67 Å
Bi ×1 at 0.5000 0.5000 0.5000; neighbours 12 Sr at 3.67 Å
N ×1 at 0.0000 0.0000 0.0000; neighbours 6 Sr at 2.59 Å
Volume 139.4 Å³ per formula unit, formation energy -5.12 eV per formula unit
Same arrangement of atoms: Dy3AlN, Ti3InC, Pr3InO, TlTi3N